## Relaxed crystal structure (calculated, machine-learned potential, ±3 kJ/mol per atom)

### CuInSe2
Space group P3m1 (No. 156), 4 atoms in the conventional cell
Cell: a = 4.079 Å, c = 6.697 Å
In ×1 at 0.3333 0.6667 0.3600; neighbours 4 Se at 2.50–2.65 Å
Cu ×1 at 0.0000 0.0000 0.9233; neighbours 4 Se at 2.39–2.57 Å
Se ×1 at 0.0000 0.0000 0.5400; neighbours 1 Cu at 2.57 Å, 3 In at 2.65 Å
Se ×1 at 0.3333 0.6667 0.9871; neighbours 3 Cu at 2.39 Å, 1 In at 2.50 Å
Volume 96.5 Å³ per formula unit, formation energy -200 kJ/mol